# Relaxed crystal structures (calculated, ±0.7 kcal/mol per atom)

### SiO2
Space group Cmc2_1 (No. 36), 48 atoms in the conventional cell
Cell: a = 8.845 Å, b = 9.690 Å, c = 8.518 Å
Si ×8 at 0.1725 0.8414 0.5884; neighbours 4 O at 1.60 Å
Si ×8 at 0.3272 0.9325 0.9020; neighbours 4 O at 1.60 Å
O ×4 at 0.5000 0.0157 0.3938; neighbours 2 Si at 1.61 Å
O ×8 at 0.2809 0.1304 0.2351; neighbours 2 Si at 1.60 Å
O ×8 at 0.3100 0.1828 0.5366; neighbours 2 Si at 1.61 Å
O ×8 at 0.2797 0.5612 0.9433; neighbours 2 Si at 1.60 Å
O ×4 at 0.0000 0.1278 0.1367; neighbours 2 Si at 1.61 Å
Volume 45.6 Å³ per formula unit, formation energy -219 kcal/mol

---

### SiO2
Space group Pmmn (No. 59), 180 atoms in the conventional cell, origin choice 2
Cell: a = 7.522 Å, b = 18.004 Å, c = 25.814 Å
Si ×8 at 0.0458 0.1659 0.9123; neighbours 4 O at 1.61 Å
Si ×8 at 0.0462 0.9748 0.1441; neighbours 4 O at 1.61 Å
Si ×8 at 0.0445 0.0587 0.2463; neighbours 4 O at 1.61 Å
Si ×8 at 0.9554 0.0549 0.3605; neighbours 4 O at 1.60 Å
Si ×8 at 0.0459 0.9461 0.4523; neighbours 4 O at 1.60 Å
Si ×4 at 0.7500 0.1639 0.9950; neighbours 4 O at 1.59–1.61 Å
Si ×4 at 0.7500 0.0761 0.1013; neighbours 4 O at 1.59–1.61 Å
Si ×4 at 0.7500 0.1622 0.2051; neighbours 4 O at 1.59–1.61 Å
Si ×4 at 0.2500 0.1624 0.3973; neighbours 4 O at 1.60 Å
Si ×4 at 0.2500 0.1625 0.5192; neighbours 4 O at 1.60 Å
O ×8 at 0.5750 0.1456 0.9616; neighbours 2 Si at 1.61 Å
O ×4 at 0.7500 0.1130 0.0453; neighbours 2 Si at 1.59 Å
O ×2 at 0.7500 0.2500 0.0117; neighbours 2 Si at 1.61 Å
O ×8 at 0.5752 0.0254 0.1071; neighbours 2 Si at 1.61 Å
O ×4 at 0.7500 0.1399 0.1448; neighbours 2 Si at 1.61 Å
O ×8 at 0.5742 0.1303 0.2328; neighbours 2 Si at 1.61 Å
O ×2 at 0.7500 0.2500 0.2107; neighbours 2 Si at 1.59 Å
O ×4 at 0.2500 0.1565 0.9292; neighbours 2 Si at 1.61 Å
O ×8 at 0.9996 0.1115 0.8648; neighbours 2 Si at 1.61 Å
O ×4 at 0.0080 0.2500 0.8940; neighbours 2 Si at 1.61 Å
O ×8 at 0.0098 0.9942 0.2041; neighbours 2 Si at 1.61 Å
O ×4 at 0.2500 0.9913 0.1296; neighbours 2 Si at 1.61 Å
O ×4 at 0.2500 0.0833 0.2457; neighbours 2 Si at 1.61 Å
O ×8 at 0.9897 0.0270 0.3022; neighbours 2 Si at 1.61 Å
O ×8 at 0.0740 0.1275 0.3717; neighbours 2 Si at 1.61 Å
O ×2 at 0.2500 0.2500 0.3874; neighbours 2 Si at 1.60 Å
O ×4 at 0.2500 0.1440 0.4582; neighbours 2 Si at 1.61 Å
O ×8 at 0.0750 0.1271 0.5449; neighbours 2 Si at 1.60 Å
O ×2 at 0.2500 0.2500 0.5290; neighbours 2 Si at 1.60 Å
O ×8 at 0.0100 0.9886 0.3988; neighbours 2 Si at 1.60 Å
O ×4 at 0.7500 0.0766 0.3685; neighbours 2 Si at 1.61 Å
O ×4 at 0.2500 0.9211 0.4554; neighbours 2 Si at 1.60 Å
O ×4 at 0.0000 0.0000 0.5000; neighbours 2 Si at 1.60 Å
Volume 58.3 Å³ per formula unit, formation energy -218 kcal/mol

---

### SiO2
Space group I4_1/amd (No. 141), 96 atoms in the conventional cell, origin choice 2
Cell: a = 9.114 Å, c = 20.461 Å
Si ×32 at 0.3319 0.0761 0.4331; neighbours 4 O at 1.60–1.61 Å
O ×16 at 0.2829 0.7500 0.1673; neighbours 2 Si at 1.61 Å
O ×16 at 0.1831 0.2500 0.0591; neighbours 2 Si at 1.60 Å
O ×16 at 0.7283 0.0217 0.1250; neighbours 2 Si at 1.60 Å
O ×16 at 0.2805 0.5000 0.5000; neighbours 2 Si at 1.60 Å
Volume 53.1 Å³ per formula unit, formation energy -218 kcal/mol

---

### Si2O3
Space group P-1 (No. 2), 50 atoms in the conventional cell
Cell: a = 6.754 Å, b = 9.753 Å, c = 10.738 Å, α = 86.83 °, β = 84.42 °, γ = 74.09 °
Si ×2 at 0.3568 0.4024 0.6696; neighbours 3 O at 1.62–1.65 Å, 1 Si at 2.36 Å
Si ×2 at 0.4284 0.1437 0.8716; neighbours 3 O at 1.62–1.64 Å, 1 Si at 2.35 Å
Si ×2 at 0.3343 0.2012 0.4704; neighbours 3 O at 1.61–1.65 Å, 1 Si at 2.39 Å
Si ×2 at 0.0354 0.2923 0.0222; neighbours 3 O at 1.63 Å, 1 Si at 2.33 Å
Si ×2 at 0.8771 0.2378 0.5198; neighbours 3 O at 1.63–1.64 Å
Si ×2 at 0.7354 0.1951 0.9138; neighbours 3 O at 1.62–1.64 Å, 1 Si at 2.35 Å
Si ×2 at 0.9505 0.9876 0.7161; neighbours 3 O at 1.63–1.64 Å
Si ×2 at 0.6687 0.4411 0.7199; neighbours 3 O at 1.62–1.64 Å, 1 Si at 2.36 Å
Si ×2 at 0.4095 0.9431 0.6722; neighbours 3 O at 1.61–1.64 Å, 1 Si at 2.39 Å
Si ×2 at 0.9635 0.5534 0.8195; neighbours 3 O at 1.63–1.65 Å, 1 Si at 2.33 Å
O ×2 at 0.3572 0.3496 0.5264; neighbours 2 Si at 1.65 Å
O ×2 at 0.2491 0.1685 0.9871; neighbours 2 Si at 1.63 Å
O ×2 at 0.0969 0.2239 0.4362; neighbours 2 Si at 1.63 Å
O ×2 at 0.8412 0.2201 0.0386; neighbours 2 Si at 1.64 Å
O ×2 at 0.8605 0.3547 0.6255; neighbours 2 Si at 1.63 Å
O ×2 at 0.9305 0.0956 0.8294; neighbours 2 Si at 1.63 Å
O ×2 at 0.1927 0.8981 0.6910; neighbours 2 Si at 1.63 Å
O ×2 at 0.7427 0.5802 0.7558; neighbours 2 Si at 1.64 Å
O ×2 at 0.1524 0.5300 0.7088; neighbours 2 Si at 1.62 Å
O ×2 at 0.4604 0.9893 0.8077; neighbours 2 Si at 1.64 Å
O ×2 at 0.3591 0.2656 0.7632; neighbours 2 Si at 1.62 Å
O ×2 at 0.3634 0.0872 0.5862; neighbours 2 Si at 1.61 Å
O ×2 at 0.0070 0.4060 0.9040; neighbours 2 Si at 1.63 Å
O ×2 at 0.8671 0.0871 0.5933; neighbours 2 Si at 1.64 Å
O ×2 at 0.6618 0.3548 0.8528; neighbours 2 Si at 1.62 Å
Volume 67.7 Å³ per formula unit, formation energy -285 kcal/mol